## Crystal structures (calculated, from a machine-learned potential, ±0.05 eV per atom)

Tl3Bi
Space group Pm-3m (No. 221), 4 atoms in the conventional cell
Cell: a = 4.889 Å
Tl ×3 at 0.5000 0.0000 0.0000
Bi ×1 at 0.5000 0.5000 0.5000
Volume 116.9 Å³ per formula unit, formation energy −0.15 eV per formula unit

Tl3Bi
Space group P-6m2 (No. 187), 4 atoms in the conventional cell
Cell: a = 3.448 Å, c = 11.189 Å
Tl ×1 at 0.0000 0.0000 0.0000
Tl ×2 at 0.6667 0.3333 0.7526
Bi ×1 at 0.0000 0.0000 0.5000
Volume 115.2 Å³ per formula unit, formation energy 0.04 eV per formula unit

TlBi3
Space group Pm-3m (No. 221), 4 atoms in the conventional cell
Cell: a = 4.960 Å
Tl ×1 at 0.0000 0.0000 0.0000
Bi ×3 at 0.0000 0.5000 0.5000
Volume 122.1 Å³ per formula unit, formation energy 0.23 eV per formula unit

TlBi
Space group Pm-3m (No. 221), 2 atoms in the conventional cell
Cell: a = 3.905 Å
Tl ×1 at 0.5000 0.5000 0.5000
Bi ×1 at 0.0000 0.0000 0.0000
Volume 59.5 Å³ per formula unit, formation energy 0.05 eV per formula unit

Tl3Bi
Space group P6_3/mmc (No. 194), 8 atoms in the conventional cell
Cell: a = 6.999 Å, c = 5.524 Å
Tl ×6 at 0.1668 0.3336 0.2500
Bi ×2 at 0.3333 0.6667 0.7500
Volume 117.2 Å³ per formula unit, formation energy −0.15 eV per formula unit

Tm5Bi3
Space group Pnma (No. 62), 32 atoms in the conventional cell
Cell: a = 8.052 Å, b = 9.331 Å, c = 11.735 Å
Tm ×4 at 0.0227 0.2500 0.0082
Tm ×4 at 0.3512 0.2500 0.7846
Tm ×4 at 0.1862 0.2500 0.2821
Tm ×8 at 0.1928 0.0652 0.5602
Bi ×4 at 0.4041 0.2500 0.0437
Bi ×8 at 0.0641 0.0030 0.8251
Volume 220.4 Å³ per formula unit, formation energy −6.42 eV per formula unit

TmBi3
Space group I4/mmm (No. 139), 8 atoms in the conventional cell
Cell: a = 4.566 Å, c = 11.012 Å
Tm ×2 at 0.5000 0.5000 0.5000
Bi ×4 at 0.0000 0.5000 0.2500
Bi ×2 at 0.0000 0.0000 0.5000
Volume 114.8 Å³ per formula unit, formation energy −1.57 eV per formula unit

Tm5Bi3
Space group Pnma (No. 62), 32 atoms in the conventional cell
Cell: a = 11.711 Å, b = 9.319 Å, c = 8.102 Å
Tm ×8 at 0.0646 0.0639 0.8117
Tm ×4 at 0.2287 0.2500 0.1777
Tm ×4 at 0.0051 0.2500 0.4824
Tm ×4 at 0.2918 0.2500 0.6647
Bi ×4 at 0.4720 0.2500 0.3949
Bi ×8 at 0.3242 0.0070 0.9391
Volume 221.1 Å³ per formula unit, formation energy −6.37 eV per formula unit